## Crystal structure (computed, ±0.05 eV/atom)

### V2GeC
Space group P6_3/mmc (No. 194), 8 atoms in the conventional cell
Cell: a = 2.997 Å, c = 12.116 Å
V ×4 at 0.6667 0.3333 0.5891
Ge ×2 at 0.6667 0.3333 0.2500
C ×2 at 0.0000 0.0000 0.5000
Volume 47.1 Å³ per formula unit, formation energy −0.508 eV/atom

---

## Polymorphs of GeC (±1.3 kJ/mol)

a) P6_3mc, 23.6 Å³ per formula unit, relative energy 1.1 kJ/mol
   Ge: 4 C at 1.97 Å
   C: 4 Ge at 1.97 Å

b) Fm-3m, 20.2 Å³ per formula unit, relative energy 177.7 kJ/mol
   Ge: 6 C at 2.16 Å
   C: 6 Ge at 2.16 Å

c) F-43m, 23.6 Å³ per formula unit, relative energy 0.0 kJ/mol
   Ge: 4 C at 1.97 Å
   C: 4 Ge at 1.97 Å